# Relaxed crystal structures (computed, ±0.05 eV/atom)

Ca2PClO4
Space group Pbcm (No. 57), 32 atoms in the conventional cell
Cell: a = 6.144 Å, b = 6.959 Å, c = 10.755 Å
Ca ×4 at 0.3677 0.7500 0.5000; neighbours 6 O at 2.34–2.51 Å, 2 Cl at 2.80 Å
Ca ×4 at 0.1299 0.0284 0.7500; neighbours 6 O at 2.39–2.64 Å, 2 Cl at 2.77–2.96 Å
P ×4 at 0.8642 0.7500 0.0000; neighbours 4 O at 1.53 Å
Cl ×4 at 0.5119 0.2124 0.2500; neighbours 4 Ca at 2.77–2.96 Å
O ×8 at 0.9875 0.2283 0.1151; neighbours 1 P at 1.54 Å, 3 Ca at 2.39–2.51 Å
O ×8 at 0.2830 0.4240 0.4768; neighbours 1 P at 1.53 Å, 3 Ca at 2.34–2.64 Å
Volume 115.0 Å³ per formula unit, formation energy -3.221 eV/atom

Cu5Ge2
Space group R3m (No. 160), 21 atoms in the conventional cell
Cell: a = 4.078 Å, c = 19.477 Å
Cu ×3 at 0.0000 0.0000 0.7443; neighbours 5 Cu at 2.42–2.56 Å, 6 Ge at 2.76–2.82 Å
Cu ×3 at 0.3333 0.6667 0.9287; neighbours 7 Cu at 2.40–2.59 Å, 6 Ge at 2.77–3.11 Å
Cu ×3 at 0.0000 0.0000 0.8745; neighbours 4 Ge at 2.52–2.55 Å, 10 Cu at 2.54–2.81 Å
Cu ×3 at 0.3333 0.6667 0.7956; neighbours 4 Ge at 2.42 Å, 7 Cu at 2.56–2.81 Å
Cu ×3 at 0.6667 0.3333 0.9535; neighbours 7 Cu at 2.40–2.81 Å, 4 Ge at 2.51–2.55 Å
Ge ×3 at 0.3333 0.6667 0.6705; neighbours 11 Cu at 2.44–2.77 Å
Ge ×3 at 0.6667 0.3333 0.8244; neighbours 13 Cu at 2.42–3.11 Å
Volume 93.5 Å³ per formula unit, formation energy 0.041 eV/atom

MgV4O8
Space group Cm (No. 8), 26 atoms in the conventional cell
Cell: a = 14.119 Å, b = 2.933 Å, c = 9.331 Å, β = 130.45 °
Mg ×2 at 0.8290 0.5000 0.8029; neighbours 5 O at 2.02–2.07 Å
V ×2 at 0.6210 0.0000 0.4323; neighbours 6 O at 1.75–2.26 Å
V ×2 at 0.6366 0.5000 0.8003; neighbours 6 O at 1.76–2.18 Å
V ×2 at 0.3335 0.5000 0.1637; neighbours 6 O at 1.86–2.03 Å
V ×2 at 0.3446 0.0000 0.5077; neighbours 6 O at 1.93–2.11 Å
O ×2 at 0.3494 0.5000 0.3782; neighbours 3 V at 1.86–1.93 Å
O ×2 at 0.4589 0.0000 0.2542; neighbours 3 V at 1.75–2.01 Å
O ×2 at 0.5282 0.0000 0.7092; neighbours 3 V at 1.88–1.98 Å
O ×2 at 0.6392 0.5000 0.5926; neighbours 3 V at 1.96–1.99 Å, 1 Mg at 2.05 Å
O ×2 at 0.6629 0.5000 0.3510; neighbours 3 V at 1.91–1.96 Å
O ×2 at 0.7823 0.0000 0.9040; neighbours 3 V at 2.03–2.18 Å, 2 Mg at 2.07 Å
O ×2 at 0.3311 0.5000 0.6556; neighbours 2 Mg at 2.02 Å, 3 V at 2.11–2.26 Å
O ×2 at 0.2056 0.0000 0.0396; neighbours 3 V at 1.76–2.01 Å
Volume 147.0 Å³ per formula unit, formation energy -2.535 eV/atom

Cr3TeO8
Space group Cmc2_1 (No. 36), 48 atoms in the conventional cell
Cell: a = 5.874 Å, b = 10.037 Å, c = 9.006 Å
Cr ×8 at 0.2562 0.0884 0.7912; neighbours 6 O at 1.93–2.01 Å
Cr ×4 at 0.5000 0.3316 0.7803; neighbours 6 O at 1.80–2.05 Å
Te ×4 at 0.5000 0.1644 0.5094; neighbours 6 O at 1.89–1.98 Å
O ×8 at 0.2582 0.0850 0.4022; neighbours 1 Te at 1.89 Å, 2 Cr at 2.01–2.05 Å
O ×8 at 0.2848 0.2431 0.6543; neighbours 2 Cr at 1.92–1.99 Å, 1 Te at 1.98 Å
O ×4 at 0.5000 0.1779 0.8952; neighbours 3 Cr at 1.86–1.93 Å
O ×4 at 0.5000 0.4969 0.7031; neighbours 3 Cr at 1.80–1.93 Å
O ×4 at 0.5000 0.3262 0.4016; neighbours 1 Te at 1.89 Å, 2 Cr at 2.00 Å
O ×4 at 0.5000 0.0227 0.6573; neighbours 1 Te at 1.95 Å, 2 Cr at 1.98 Å
Volume 132.7 Å³ per formula unit, formation energy -1.792 eV/atom

TmNi3Ge2
Space group P6/m (No. 175), 72 atoms in the conventional cell
Cell: a = 17.891 Å, c = 3.758 Å
Tm ×6 at 0.2340 0.9080 0.5000; neighbours 6 Ge at 2.87–3.00 Å, 11 Ni at 3.05–3.28 Å, 3 Tm at 3.76–4.19 Å
Tm ×2 at 0.6667 0.3333 0.0000; neighbours 9 Ge at 2.95–3.86 Å, 12 Ni at 3.05–3.36 Å, 2 Tm at 3.76 Å
Tm ×3 at 0.0000 0.5000 0.5000; neighbours 6 Ge at 2.91–2.98 Å, 10 Ni at 2.97–3.29 Å, 4 Tm at 3.76–4.19 Å
Tm ×1 at 0.0000 0.0000 0.5000; neighbours 6 Ge at 3.06 Å, 12 Ni at 3.17 Å, 2 Tm at 3.76 Å
Ni ×6 at 0.1135 0.9530 0.0000; neighbours 4 Ge at 2.42 Å, 4 Ni at 2.56–2.61 Å, 4 Tm at 3.17–3.25 Å
Ni ×6 at 0.8658 0.3780 0.0000; neighbours 4 Ge at 2.33–2.42 Å, 5 Ni at 2.56–2.74 Å, 3 Tm at 2.97–3.24 Å
Ni ×6 at 0.8582 0.5171 0.0000; neighbours 4 Ge at 2.35–2.43 Å, 3 Ni at 2.56–2.75 Å, 5 Tm at 3.11–3.36 Å
Ni ×6 at 0.2460 0.7339 0.5000; neighbours 4 Ge at 2.30–2.38 Å, 5 Ni at 2.54–2.75 Å, 3 Tm at 3.05–3.23 Å
Ni ×6 at 0.0671 0.7896 0.0000; neighbours 4 Ge at 2.36–2.48 Å, 4 Ni at 2.61–2.62 Å, 4 Tm at 3.17–3.26 Å
Ni ×6 at 0.0906 0.7012 0.5000; neighbours 4 Ge at 2.37–2.45 Å, 5 Ni at 2.54–2.69 Å, 3 Tm at 3.05–3.28 Å
Ge ×6 at 0.9969 0.3695 0.0000; neighbours 5 Ni at 2.36–2.48 Å, 4 Tm at 2.89–2.98 Å
Ge ×6 at 0.1872 0.5817 0.5000; neighbours 6 Ni at 2.30–2.43 Å, 3 Tm at 2.91–2.95 Å
Ge ×6 at 0.8103 0.2290 0.0000; neighbours 7 Ni at 2.33–2.45 Å, 3 Tm at 2.87–3.86 Å
Ge ×6 at 0.1898 0.0468 0.5000; neighbours 6 Ni at 2.36–2.43 Å, 3 Tm at 2.96–3.06 Å
Volume 86.8 Å³ per formula unit, formation energy -0.672 eV/atom

TiNi6Ga
Space group P4/mmm (No. 123), 8 atoms in the conventional cell
Cell: a = 3.587 Å, c = 7.090 Å
Ti ×1 at 0.0000 0.0000 0.5000; neighbours 12 Ni at 2.53 Å, 4 Ti at 3.59 Å
Ga ×1 at 0.0000 0.0000 0.0000; neighbours 12 Ni at 2.51–2.54 Å
Ni ×1 at 0.5000 0.5000 0.0000; neighbours 8 Ni at 2.51 Å, 4 Ga at 2.54 Å
Ni ×1 at 0.5000 0.5000 0.5000; neighbours 8 Ni at 2.53 Å, 4 Ti at 2.54 Å
Ni ×4 at 0.5000 0.0000 0.2479; neighbours 8 Ni at 2.51–2.54 Å, 2 Ga at 2.51 Å, 2 Ti at 2.53 Å
Volume 91.2 Å³ per formula unit, formation energy -0.413 eV/atom

---

# Median bond lengths in relaxed crystals

| bond | neighbours | average length, median (Å) | average length, middle 80% (Å) | crystals | example |
| --- | --- | --- | --- | --- | --- |
| Ca(II)–Cl | 8 | 2.93 | 2.88–2.94 | 4 | Sr4CaCl10 |
| Sr(II)–Cl | 8 | 3.01 | 2.98–3.06 | 17 | Sr3LaCl9 |
| Ba(II)–Cl | 8 | 3.16 | 3.12–3.22 | 17 | BaAl2Cl8 |

---

bond,neighbours,"average length, median (Å)","average length, middle 80% (Å)",crystals,example
Ca–Cl,6,2.70,2.66–2.75,22,RbCaCl3
Ca–Cl,8,2.93,2.88–2.94,4,Ca9La5Cl33

---

# Mixtures of solids and their lowest-energy products at 0 K

CaCl2 + Ac: no products of lower energy found
CCl3 + La → C + LaCl3   -231 ± 2 kcal/mol
HgF2 + Zn → Hg + ZnF2   -78 ± 1.8 kcal/mol